Mixtures of solids and their lowest-energy products at 0 K (computed)

3 TlF3 + 6 FeF2 -> 5 FeF3 + Tl3FeF6   -5.16 ± 0.2 eV
GaF3 + LuF3: no products of lower energy found
CrN + ErN: no products of lower energy found
Rh2Se3 + ThSe2: no products of lower energy found
6 CsF + 4 IrF3 -> Ir + 3 Cs2IrF6   -6.99 ± 0.6 eV
PmN + CrN: no products of lower energy found
Y2Se3 + Al: no products of lower energy found
3 PbS + 2 Gd -> 3 Pb + Gd2S3   -9.00 ± 0.3 eV


Reactions of solids, 0 K

3 TlF + ThF4 → Tl3ThF7   −0.52 ± 0.08 eV
LaI3 + MgI2 → MgLaI5   0.14 ± 0.05 eV
2 Li3N + Zr3N4 → 3 Li2ZrN2   −3.44 ± 0.5 eV


Mixtures of solids and their lowest-energy products at 0 K

2 TlF + Pb -> 2 Tl + PbF2   -20 ± 10 kJ/mol
NbF5 + Hg: no products of lower energy found
ErF3 + MnF4: no products of lower energy found


TlF3 + 3 Cs -> Tl + 3 CsF   -9.66 ± 0.14 eV
Tm2Se3 + TiSe2: no products of lower energy found
RuBr3 + TmBr3: no products of lower energy found
CsF + W: no products of lower energy found
MgCl2 + IrCl3: no products of lower energy found
3 ReSe2 + 4 Tm -> 3 Re + 2 Tm2Se3   -17.30 ± 0.5 eV